## Mixtures of solids and their lowest-energy products at 0 K (calculated, machine-learned potential)

Na2Te + 2 Rb -> 2 Na + Rb2Te
Formation energies (kcal/mol): Na2Te −77; Rb 0; Na 0; Rb2Te −81.
ΔE = 2×(0) + 1×(−81) − 1×(−77) − 2×(0) = −4 ± 4 kcal/mol

VF5 + AgF: no products of lower energy found

La2Te3 + Cs2Te: no products of lower energy found

PbS2 + 2 Ba = Pb + 2 BaS   -205 ± 4 kcal/mol
3 MnCl2 + 2 Dy = 3 Mn + 2 DyCl3   -130 ± 5 kcal/mol

CoI2 + TcI4: no products of lower energy found

CdSe + 2 BaSe = Ba2CdSe3
Formation energies (eV): CdSe -1.51; BaSe -4.79; Ba2CdSe3 -11.21.
ΔE = 1×(-11.21) − 1×(-1.51) − 2×(-4.79) = -0.12 ± 0.18 eV

CaI2 + Tl: no products of lower energy found

OsBr4 + SbBr3: no products of lower energy found

Sc2Se3 + Mg = MgSe + 2 ScSe
Formation energies (eV): Sc2Se3 -9.85; Mg 0.00; MgSe -3.04; ScSe -3.59.
ΔE = 1×(-3.04) + 2×(-3.59) − 1×(-9.85) − 1×(0.00) = -0.37 ± 0.2 eV

12 TlBr3 + 9 W = 10 TlBr + 3 WBr4 + 2 TlW3Br7
Formation energies (eV): TlBr3 -2.0936; W 0.0000; TlBr -1.7122; WBr4 -2.5887; TlW3Br7 -6.5277.
ΔE = 10×(-1.7122) + 3×(-2.5887) + 2×(-6.5277) − 12×(-2.0936) − 9×(0.0000) ≈ -12.82 ± 0.8 eV

3 PuTe2 + 4 Y = Pu + 2 PuTe + 4 YTe   -630 ± 50 kJ/mol
EuTe + Er: no products of lower energy found

SiI4 + FeI2: no products of lower energy found

SnS + RuS2: no products of lower energy found

BiF3 + 2 RbF -> Rb2BiF5
Formation energies (eV): BiF3 -9.476; RbF -5.779; Rb2BiF5 -21.264.
ΔE = 1×(-21.264) − 1×(-9.476) − 2×(-5.779) ≈ -0.23 ± 0.06 eV

CaTe + MgTe: no products of lower energy found

Ce2Te3 + 2 Na -> 2 CeTe + Na2Te
Formation energies (eV): Ce2Te3 -8.829; Na 0.000; CeTe -3.423; Na2Te -3.332.
ΔE = 2×(-3.423) + 1×(-3.332) − 1×(-8.829) − 2×(0.000) ≈ -1.35 ± 0.3 eV

US3 + PdS2: no products of lower energy found

Ir2S3 + 2 Nd = 2 Ir + Nd2S3   -950 ± 20 kJ/mol
3 PuO2 + 4 Sc = 3 Pu + 2 Sc2O3   -713 ± 20 kJ/mol
WO3 + CeO2: no products of lower energy found
3 TcI4 + 4 Rh = 3 Tc + 4 RhI3   -340 ± 40 kJ/mol
8 MoTe2 + 8 Pu = 5 Mo + Mo3Te4 + 4 Pu2Te3   -2205 ± 120 kJ/mol
SbCl5 + 5 Tl = Sb + 5 TlCl   -544 ± 20 kJ/mol
AlBr3 + Tb = Al + TbBr3   -284 ± 10 kJ/mol
4 AsCl3 + 3 Nb = 4 As + 3 NbCl4   -812 ± 40 kJ/mol